Lowest-energy products of mixtures of solids, 0 K (computed)

CdSe + PdSe: no products of lower energy found
3 Ir2S3 + 13 FeS -> 2 FeIr3 + 11 FeS2   -0.78 ± 0.9 eV
ZnO + Tc2O7: no products of lower energy found
FeBr3 + AlBr3: no products of lower energy found
HoI3 + In: no products of lower energy found
BeO + Li: no products of lower energy found
BF3 + PbF2: no products of lower energy found
PdS2 + Tm2S3: no products of lower energy found

* * *

Crystal structure (±1.2 kcal/mol per atom)

Cd3H2CSeO8
Space group Pnma (No. 62), 60 atoms in the conventional cell
Cell: a = 6.504 Å, b = 10.413 Å, c = 10.300 Å
Cd ×8 at 0.5306 0.4545 0.8322
Cd ×4 at 0.7516 0.7500 0.6244
H ×8 at 0.6414 0.5075 0.5939
C ×4 at 0.3758 0.2500 0.6477
Se ×4 at 0.2478 0.7500 0.5254
O ×4 at 0.3810 0.7500 0.6652
O ×8 at 0.0729 0.8706 0.5402
O ×4 at 0.4547 0.2500 0.7628
O ×8 at 0.7102 0.5358 0.6717
O ×8 at 0.3388 0.3567 0.5899
Volume 174.4 Å³ per formula unit, formation energy -466 kcal/mol

* * *

Lowest-energy products of mixtures of solids, 0 K

CdSe + NiSe: no products of lower energy found
HfS2 + H2S: no products of lower energy found
Nd2Se3 + Np → 2 NdSe + NpSe   -21 ± 5 kcal/mol

* * *

Crystal structures (±0.05 eV/atom)

### CdHNSeO6
Space group Pbca (No. 61), 80 atoms in the conventional cell
Cell: a = 5.814 Å, b = 8.766 Å, c = 20.168 Å
Cd ×8 at 0.5945 0.3204 0.4549
H ×8 at 0.1036 0.8598 0.3258
Se ×8 at 0.0972 0.4432 0.4101
N ×8 at 0.4140 0.1514 0.1948
O ×8 at 0.3056 0.4978 0.4618
O ×8 at 0.6595 0.7990 0.1373
O ×8 at 0.5264 0.7913 0.4477
O ×8 at 0.6233 0.0684 0.4138
O ×8 at 0.6792 0.7696 0.2936
O ×8 at 0.4696 0.0459 0.2289
Volume 128.5 Å³ per formula unit, formation energy -0.571 eV/atom

### Mg3Ge3Sb2O12
Space group Ia-3d (No. 230), 160 atoms in the conventional cell
Cell: a = 12.437 Å
Mg ×24 at 0.1250 0.5000 0.7500
Ge ×24 at 0.2500 0.6250 0.5000
Sb ×16 at 0.7500 0.7500 0.7500
O ×96 at 0.0851 0.6862 0.7187
Volume 240.5 Å³ per formula unit, formation energy -1.959 eV/atom
Same arrangement of atoms: Mg3Sc2Si3O12, Ca3In2Ge3O12, Sm3Sc2Al3O12, Ca3Mo2Si3O12

### CeRhSb
Space group Pnma (No. 62), 12 atoms in the conventional cell
Cell: a = 7.354 Å, b = 4.609 Å, c = 7.805 Å
Ce ×4 at 0.5128 0.7500 0.8013
Sb ×4 at 0.1870 0.7500 0.0902
Rh ×4 at 0.1999 0.2500 0.9177
Volume 66.1 Å³ per formula unit, formation energy -1.150 eV/atom